## RbJS2O9 in P2_1/c (No. 14): J = Gd, Tb, Dy, Ho, Er and Tm (computed, machine-learned potential, ±0.7 kcal/mol per atom)

compound,a (Å),b (Å),c (Å),β (°),J–O distance (Å),formation energy (kcal/mol)
RbGdS2O9,9.855,8.919,10.271,118.1,2.34,-596
RbTbS2O9,9.826,8.902,10.252,118.1,2.33,-596
RbDyS2O9,9.793,8.887,10.226,118.2,2.32,-598
RbHoS2O9,9.766,8.874,10.207,118.2,2.31,-598
RbErS2O9,9.743,8.856,10.189,118.3,2.30,-599
RbTmS2O9,9.717,8.847,10.174,118.3,2.29,-597


## RbZW2O8 in P2_1/c (No. 14): Z = Dy, Er, Tm and Lu (±0.03 eV/atom)

- RbDyW2O8: a 8.816 Å, b 10.238 Å, c 7.929 Å, β 98.6 °, volume per formula unit 176.9 Å³, Z–O distance 2.24 Å, energy of formation -2.711 eV/atom
- RbErW2O8: a 8.820 Å, b 10.190 Å, c 7.892 Å, β 98.6 °, volume per formula unit 175.3 Å³, Z–O distance 2.22 Å, energy of formation -2.719 eV/atom
- RbTmW2O8: a 8.826 Å, b 10.169 Å, c 7.874 Å, β 98.7 °, volume per formula unit 174.7 Å³, Z–O distance 2.21 Å, energy of formation -2.715 eV/atom
- RbLuW2O8: a 8.827 Å, b 10.132 Å, c 7.839 Å, β 98.7 °, volume per formula unit 173.3 Å³, Z–O distance 2.19 Å, energy of formation -2.710 eV/atom


## RbErQ2 in R-3m (No. 166): Q = O, S and Se (±0.03 eV per atom)

- RbErO2: a 3.445 Å, c 19.376 Å, Q–Er distance 2.29 Å, formation energy from the elements -12.17 eV per formula unit
- RbErS2: a 4.025 Å, c 22.622 Å, Q–Er distance 2.74 Å, formation energy from the elements -8.66 eV per formula unit
- RbErSe2: a 4.182 Å, c 23.466 Å, Q–Er distance 2.86 Å, formation energy from the elements -8.10 eV per formula unit